## Relaxed crystal structure (computed, ±0.03 eV/atom)

KNiLaWO6
Space group F-43m (No. 216), 40 atoms in the conventional cell
Cell: a = 7.836 Å
K ×4 at 0.0000 0.0000 0.0000
La ×4 at 0.0000 0.0000 0.5000
Ni ×4 at 0.2500 0.7500 0.2500
W ×4 at 0.7500 0.7500 0.2500
O ×24 at 0.0072 0.2500 0.2500
Volume 120.3 Å³ per formula unit, formation energy -2.476 eV/atom
Same arrangement of atoms: SrEuInSbO6, NaBaPrWO6, BaSrMnWO6, BaNdFeSnO6

---

## Crystal structures of Ba2Mg4La6Ti3WO24 (±30 kJ/mol)

a) R-3, 507.3 Å³ per formula unit, relative energy 0.0 kJ/mol
   Ba: 12 O at 2.78–3.47 Å
   La: 6 to 12 O at 2.35–3.22 Å
   Mg: 6 O at 2.03–2.29 Å
   Ti: 6 O at 1.93–2.06 Å
   W: 6 O at 1.90–1.93 Å
   O: 0 to 1 W at 1.90–1.93 Å, 0 to 2 Mg at 2.03–2.29 Å, 0 to 4 Ba at 2.78–3.47 Å, 0 to 4 La at 2.35–3.22 Å, 0 to 1 Ti at 1.93–2.06 Å
b) P1, 507.9 Å³ per formula unit, relative energy 13.8 kJ/mol
   Ba: 12 O at 2.77–3.53 Å
   La: 6 to 12 O at 2.34–3.24 Å
   Mg: 6 O at 2.01–2.37 Å
   Ti: 6 O at 1.91–2.07 Å
   W: 6 O at 1.89–1.93 Å
   O: 0 to 1 W at 1.89–1.93 Å, 0 to 2 Mg at 2.01–2.37 Å, 0 to 4 Ba at 2.77–3.53 Å, 0 to 4 La at 2.34–3.24 Å, 0 to 1 Ti at 1.91–2.07 Å